Relaxed crystal structures (computed, machine-learned potential, ±3 kJ/mol per atom)

### Pb5P3IO12
Space group P6_3/m (No. 176), 42 atoms in the conventional cell
Cell: a = 10.176 Å, c = 7.306 Å
P ×6 at 0.5827 0.6262 0.2500; neighbours 4 O at 1.52–1.57 Å
Pb ×4 at 0.6667 0.3333 0.4942; neighbours 9 O at 2.57–2.84 Å
Pb ×6 at 0.7258 0.9884 0.2500; neighbours 5 O at 2.34–2.64 Å, 2 I at 3.29 Å
I ×2 at 0.0000 0.0000 0.5000; neighbours 6 Pb at 3.29 Å
O ×6 at 0.6381 0.5120 0.2500; neighbours 1 P at 1.52 Å, 2 Pb at 2.66 Å
O ×6 at 0.4040 0.5395 0.2500; neighbours 1 P at 1.57 Å, 3 Pb at 2.34–2.57 Å
O ×12 at 0.6313 0.7291 0.4206; neighbours 1 P at 1.54 Å, 3 Pb at 2.63–2.84 Å
Volume 327.6 Å³ per formula unit, formation energy -3940 kJ/mol

### Pb3I2O2
Space group Pnma (No. 62), 28 atoms in the conventional cell
Cell: a = 17.633 Å, b = 5.905 Å, c = 7.475 Å
Pb ×4 at 0.6618 0.7500 0.0241; neighbours 2 O at 2.28 Å, 4 I at 3.15–3.45 Å
Pb ×4 at 0.9714 0.7500 0.6507; neighbours 4 O at 2.40–2.42 Å, 4 I at 3.57–3.77 Å
Pb ×4 at 0.8924 0.7500 0.2088; neighbours 2 O at 2.23 Å, 5 I at 3.15–3.97 Å
I ×4 at 0.5643 0.7500 0.4062; neighbours 7 Pb at 3.15–3.80 Å
I ×4 at 0.2425 0.2500 0.3325; neighbours 6 Pb at 3.15–3.97 Å
O ×8 at 0.5745 0.9999 0.9174; neighbours 4 Pb at 2.23–2.42 Å
Volume 194.6 Å³ per formula unit, formation energy -653 kJ/mol

### Pb2IO2
Space group I4/mmm (No. 139), 10 atoms in the conventional cell
Cell: a = 3.972 Å, c = 13.504 Å
Pb ×4 at 0.5000 0.5000 0.8381; neighbours 4 O at 2.32 Å, 4 I at 3.56 Å
I ×2 at 0.5000 0.5000 0.5000; neighbours 8 Pb at 3.56 Å
O ×4 at 0.5000 0.0000 0.7500; neighbours 4 Pb at 2.32 Å
Volume 106.5 Å³ per formula unit, formation energy -428 kJ/mol

### RbPbIO6
Space group P6_322 (No. 182), 18 atoms in the conventional cell
Cell: a = 5.418 Å, c = 12.271 Å
Rb ×2 at 0.0000 0.0000 0.5000; neighbours 6 O at 2.85 Å
Pb ×2 at 0.3333 0.6667 0.7500; neighbours 6 O at 2.16 Å
I ×2 at 0.6667 0.3333 0.7500; neighbours 6 O at 1.89 Å
O ×12 at 0.6012 0.9629 0.1603; neighbours 1 I at 1.89 Å, 1 Pb at 2.16 Å, 1 Rb at 2.85 Å
Volume 156.0 Å³ per formula unit, formation energy -755 kJ/mol

### RbPbI3O2
Space group Pnma (No. 62), 28 atoms in the conventional cell
Cell: a = 9.462 Å, b = 4.773 Å, c = 21.605 Å
Rb ×4 at 0.8843 0.7500 0.1987; neighbours 2 O at 3.24 Å, 7 I at 3.61–3.84 Å
Pb ×4 at 0.5440 0.7500 0.9077; neighbours 6 I at 3.09–3.32 Å
I ×4 at 0.8977 0.7500 0.7201; neighbours 1 Pb at 3.09 Å, 4 Rb at 3.61 Å
I ×4 at 0.6738 0.7500 0.0505; neighbours 3 Pb at 3.28–3.32 Å, 1 Rb at 3.77 Å
I ×4 at 0.7537 0.7500 0.3669; neighbours 2 Pb at 3.18 Å, 2 Rb at 3.77–3.84 Å
O ×4 at 0.5450 0.7500 0.6022; neighbours 1 O at 1.21 Å, 2 Rb at 3.24 Å
O ×4 at 0.5090 0.7500 0.5486; neighbours 1 O at 1.21 Å
Volume 243.9 Å³ per formula unit, formation energy -517 kJ/mol

### PbSbIO2
Space group I4mm (No. 107), 10 atoms in the conventional cell
Cell: a = 3.898 Å, c = 13.617 Å
Sb ×2 at 0.5000 0.5000 0.1769; neighbours 4 O at 2.16 Å
Pb ×2 at 0.0000 0.0000 0.3531; neighbours 4 O at 2.43 Å, 4 I at 3.45 Å
I ×2 at 0.0000 0.0000 0.0051; neighbours 4 Pb at 3.45 Å
O ×4 at 0.5000 0.0000 0.2459; neighbours 2 Sb at 2.16 Å, 2 Pb at 2.43 Å
Volume 103.5 Å³ per formula unit, formation energy -547 kJ/mol

### PdI2O6
Space group Pbca (No. 61), 36 atoms in the conventional cell
Cell: a = 5.850 Å, b = 5.964 Å, c = 14.902 Å
Pd ×4 at 0.0000 0.5000 0.5000; neighbours 4 O at 1.99 Å
I ×8 at 0.0372 0.9190 0.6507; neighbours 3 O at 1.81–1.84 Å
O ×8 at 0.8808 0.6772 0.6044; neighbours 1 I at 1.84 Å, 1 Pd at 2.01 Å
O ×8 at 0.2560 0.7744 0.7135; neighbours 1 I at 1.81 Å
O ×8 at 0.1846 0.0119 0.5506; neighbours 1 I at 1.81 Å, 1 Pd at 1.99 Å
Volume 130.0 Å³ per formula unit, formation energy -296 kJ/mol

### PrI3O10
Space group P2_1 (No. 4), 28 atoms in the conventional cell
Cell: a = 7.446 Å, b = 6.604 Å, c = 9.831 Å, β = 109.16 °
Pr ×2 at 0.2497 0.3741 0.3101; neighbours 8 O at 2.38–2.53 Å
I ×2 at 0.8761 0.0164 0.0946; neighbours 3 O at 1.79–1.81 Å
I ×2 at 0.8334 0.3936 0.4587; neighbours 3 O at 1.80 Å
I ×2 at 0.4757 0.8525 0.2687; neighbours 3 O at 1.79–1.82 Å
O ×2 at 0.7053 0.0651 0.1824; neighbours 1 I at 1.79 Å
O ×2 at 0.3428 0.0809 0.2088; neighbours 1 I at 1.79 Å, 1 Pr at 2.38 Å
O ×2 at 0.6948 0.2366 0.6574; neighbours 1 I at 1.82 Å, 1 Pr at 2.43 Å
O ×2 at 0.1066 0.0851 0.4016; neighbours 1 I at 1.81 Å, 1 Pr at 2.49 Å
O ×2 at 0.6453 0.9351 0.4357; neighbours 1 I at 1.80 Å, 1 Pr at 2.40 Å
O ×2 at 0.9597 0.5084 0.3499; neighbours 1 I at 1.81 Å, 1 Pr at 2.48 Å
O ×2 at 0.9822 0.2641 0.1032; neighbours 1 I at 1.81 Å, 1 Pr at 2.44 Å
O ×2 at 0.7265 0.0287 0.9086; neighbours 1 I at 1.80 Å, 1 Pr at 2.44 Å
O ×2 at 0.5942 0.4675 0.3564; neighbours 1 I at 1.80 Å, 1 Pr at 2.53 Å
O ×2 at 0.3169 0.0651 0.9429
Volume 228.3 Å³ per formula unit, formation energy -1119 kJ/mol